Polymorphs of K3Ta4F15 (calculated, ±3 kcal/mol)

A) P1, 351.0 Å³ per formula unit, relative energy 18.0 kcal/mol; a = 4.067 Å, b = 17.590 Å, c = 19.651 Å, α = 90.3 °, β = 90.9 °, γ = 92.7 °
   K: 6 to 11 F at 2.49–3.40 Å
   Ta: 6 F at 1.92–2.76 Å, 0 to 2 Ta at 2.61–2.71 Å
   F: 1 to 2 Ta at 1.92–2.76 Å, 0 to 3 K at 2.49–3.40 Å

B) Pc, 363.2 Å³ per formula unit, relative energy 0.0 kcal/mol; a = 4.067 Å, b = 18.825 Å, c = 19.243 Å, β = 99.6 °
   K: 6 to 10 F at 2.40–3.41 Å
   Ta: 4 to 6 F at 1.87–2.69 Å, 0 to 2 Ta at 2.53–2.84 Å
   F: 1 to 2 Ta at 1.87–2.69 Å, 0 to 3 K at 2.40–3.41 Å


Polymorphs of K3Tb (±3 kJ/mol)

1) Fm-3m, 224.1 Å³ per formula unit, energy above the lowest 67.2 kJ/mol
   K: 10 K at 4.18–4.82 Å, 4 Tb at 4.18 Å
   K: 8 K at 4.18 Å, 6 Tb at 4.82 Å
   Tb: 14 K at 4.18–4.82 Å
2) Cmcm, 223.4 Å³ per formula unit, energy above the lowest 0.0 kJ/mol
   K: 4 Tb at 4.04–4.69 Å, 8 K at 4.09–4.61 Å
   K: 10 K at 4.09–4.97 Å, 3 Tb at 4.22–4.42 Å
   Tb: 2 Tb at 3.36 Å, 11 K at 4.04–4.69 Å
3) I4/mmm, 221.4 Å³ per formula unit, energy above the lowest 63.2 kJ/mol
   K: 8 K at 4.20–4.32 Å, 4 Tb at 4.32 Å
   K: 4 Tb at 4.20 Å, 8 K at 4.32 Å
   Tb: 12 K at 4.20–4.32 Å


Polymorphs of K3Tc (±0.6 kcal/mol)

1) Fmmm, 179.2 Å³ per formula unit, energy above the lowest 0.0 kcal/mol
   K: 10 K at 3.88–4.53 Å, 4 Tc at 3.88 Å
   K: 8 K at 3.88 Å
   Tc: 8 K at 3.88 Å
2) Fm-3m, 179.0 Å³ per formula unit, energy above the lowest 0.0 kcal/mol
   K: 4 Tc at 3.87 Å, 10 K at 3.87–4.47 Å
   K: 8 K at 3.87 Å
   Tc: 8 K at 3.87 Å


Polymorphs of K3Th (±7 meV/atom)

a) Pm-3m, 211.3 Å³ per formula unit, energy above the lowest 0 meV/atom
   K: 4 Th at 4.21 Å, 8 K at 4.21 Å
   Th: 12 K at 4.21 Å
b) Fm-3m, 219.6 Å³ per formula unit, energy above the lowest 26 meV/atom
   K: 10 K at 4.15–4.79 Å, 4 Th at 4.15 Å
   K: 8 K at 4.15 Å, 6 Th at 4.79 Å
   Th: 14 K at 4.15–4.79 Å
c) Immm, 209.0 Å³ per formula unit, energy above the lowest 0 meV/atom
   K: 8 K at 4.03–4.30 Å, 4 Th at 4.29 Å
   K: 4 Th at 4.03 Å, 8 K at 4.29 Å
   Th: 12 K at 4.03–4.30 Å


Polymorphs of K3TiCl6

a) P2_1/c, 264.6 Å³ per formula unit, energy above the lowest 0 meV/atom
   K: 8 to 9 Cl at 2.99–3.77 Å
   Ti: 6 Cl at 2.36–2.49 Å
   Cl: 1 Ti at 2.36–2.49 Å, 4 to 5 K at 2.99–3.77 Å
b) P2_1/c, 275.1 Å³ per formula unit, energy above the lowest 24 meV/atom
   K: 7 to 8 Cl at 2.98–3.92 Å
   Ti: 6 Cl at 2.36–2.48 Å
   Cl: 1 Ti at 2.36–2.48 Å, 3 to 5 K at 2.98–3.92 Å


Polymorphs of K3Tl (±3 kJ/mol)

A) Fm-3m, 181.8 Å³ per formula unit, energy above the lowest 1.9 kJ/mol; a = 8.992 Å
   K (0.750, 0.250, 0.750): 4 Tl at 3.89 Å, 10 K at 3.89–4.50 Å
   K (0.500, 0.000, 0.000): 8 K at 3.89 Å
   Tl (0.000, 0.500, 0.500): 8 K at 3.89 Å

B) Pm-3m, 187.2 Å³ per formula unit, energy above the lowest 3.2 kJ/mol; a = 5.720 Å
   K (0.500, 0.000, 0.000): 4 Tl at 4.04 Å, 8 K at 4.04 Å
   Tl (0.500, 0.500, 0.500): 12 K at 4.04 Å

C) I4/mmm, 181.8 Å³ per formula unit, energy above the lowest 0.0 kJ/mol; a = 5.741 Å, c = 11.029 Å
   K (0.000, 0.500, 0.250): 4 Tl at 3.98 Å, 8 K at 3.98–4.06 Å
   K (0.000, 0.000, 0.500): 8 K at 3.98 Å, 4 Tl at 4.06 Å
   Tl (0.500, 0.500, 0.500): 12 K at 3.98–4.06 Å